Crystal structures (computed, ±0.05 eV/atom)

TiPtGa
Space group P6_3/mmc (No. 194), 6 atoms in the conventional cell
Cell: a = 4.363 Å, c = 5.479 Å
Ti ×2 at 0.0000 0.0000 0.0000
Ga ×2 at 0.3333 0.6667 0.2500
Pt ×2 at 0.3333 0.6667 0.7500
Volume 45.2 Å³ per formula unit, formation energy -0.864 eV/atom
Same arrangement of atoms: TiMnSb, FeNiSn, MnCoSn, FeNiIn

Dy2Ir3Ge5
Space group Ibam (No. 72), 40 atoms in the conventional cell
Cell: a = 10.163 Å, b = 11.644 Å, c = 5.940 Å
Dy ×8 at 0.7256 0.1339 0.5000
Ge ×4 at 0.5000 0.0000 0.7500
Ge ×8 at 0.5000 0.7236 0.2500
Ge ×8 at 0.1618 0.9021 0.0000
Ir ×4 at 0.0000 0.0000 0.7500
Ir ×8 at 0.3879 0.8581 0.0000
Volume 175.7 Å³ per formula unit, formation energy -0.773 eV/atom

TlCoN6Br6
Space group P1 (No. 1), 56 atoms in the conventional cell
Cell: a = 10.212 Å, b = 10.749 Å, c = 12.611 Å, α = 93.35 °, β = 97.38 °, γ = 95.75 °
Tl ×1 at 0.5807 0.1789 0.3762
Tl ×1 at 0.1195 0.4228 0.6807
Tl ×1 at 0.3079 0.6542 0.1681
Tl ×1 at 0.0050 0.8827 0.7952
Co ×1 at 0.0772 0.4652 0.9528
Co ×1 at 0.5444 0.9916 0.0424
Co ×1 at 0.9384 0.0686 0.5174
Co ×1 at 0.3914 0.5314 0.4681
Br ×1 at 0.7826 0.2607 0.6340
Br ×1 at 0.1453 0.9917 0.3639
Br ×1 at 0.2518 0.9714 0.0938
Br ×1 at 0.6669 0.7871 0.8572
Br ×1 at 0.6321 0.7198 0.1266
Br ×1 at 0.4771 0.2560 0.1130
Br ×1 at 0.1375 0.2012 0.8959
Br ×1 at 0.1180 0.7036 0.6701
Br ×1 at 0.3907 0.8057 0.5288
Br ×1 at 0.2294 0.3150 0.3070
Br ×1 at 0.8227 0.0008 0.2198
Br ×1 at 0.4829 0.1347 0.8256
Br ×1 at 0.1275 0.5711 0.3658
Br ×1 at 0.7251 0.9003 0.5629
Br ×1 at 0.8623 0.0625 0.9945
Br ×1 at 0.3820 0.4980 0.9536
Br ×1 at 0.4585 0.3838 0.6731
Br ×1 at 0.3692 0.7963 0.8308
Br ×1 at 0.9771 0.7066 0.0447
Br ×1 at 0.9221 0.3431 0.4408
Br ×1 at 0.6025 0.4983 0.3320
Br ×1 at 0.7803 0.3878 0.8772
Br ×1 at 0.2119 0.0585 0.6494
Br ×1 at 0.5082 0.8805 0.2896
N ×1 at 0.7842 0.6261 0.6861
N ×1 at 0.8878 0.7283 0.3405
N ×1 at 0.5483 0.1125 0.1543
N ×1 at 0.1003 0.3196 0.9971
N ×1 at 0.4811 0.6771 0.4767
N ×1 at 0.5920 0.1175 0.9492
N ×1 at 0.8452 0.3383 0.1625
N ×1 at 0.8751 0.7024 0.4219
N ×1 at 0.7506 0.5695 0.6104
N ×1 at 0.8102 0.4316 0.1604
N ×1 at 0.9779 0.0033 0.4006
N ×1 at 0.3731 0.9970 0.9981
N ×1 at 0.3504 0.4700 0.5825
N ×1 at 0.8314 0.2048 0.4988
N ×1 at 0.5304 0.8546 0.9149
N ×1 at 0.0481 0.5559 0.0641
N ×1 at 0.5187 0.4351 0.4415
N ×1 at 0.5093 0.8435 0.1371
N ×1 at 0.9455 0.4547 0.8509
N ×1 at 0.0856 0.1528 0.5855
N ×1 at 0.2792 0.4911 0.3341
N ×1 at 0.2113 0.5140 0.8876
N ×1 at 0.8975 0.9720 0.6154
N ×1 at 0.7385 0.9985 0.0788
Volume 340.6 Å³ per formula unit, formation energy 0.779 eV/atom

Sr2MgGdRuO6
Space group P1 (No. 1), 11 atoms in the conventional cell
Cell: a = 5.515 Å, b = 5.681 Å, c = 5.716 Å, α = 98.04 °, β = 99.42 °, γ = 115.82 °
Sr ×1 at 0.1779 0.3632 0.5943
Sr ×1 at 0.7579 0.6318 0.4281
Gd ×1 at 0.9974 0.8410 0.0037
Mg ×1 at 0.6029 0.1141 0.9812
Ru ×1 at 0.4916 0.0022 0.4916
O ×1 at 0.7783 0.3801 0.7617
O ×1 at 0.1725 0.6592 0.2750
O ×1 at 0.2238 0.9788 0.7238
O ×1 at 0.6183 0.8257 0.7417
O ×1 at 0.7825 0.0103 0.2614
O ×1 at 0.3969 0.1938 0.2374
Volume 154.5 Å³ per formula unit, formation energy -2.560 eV/atom

CrNb2Se4
Space group P6_3/mmc (No. 194), 28 atoms in the conventional cell
Cell: a = 7.155 Å, c = 12.678 Å
Nb ×6 at 0.5286 0.0572 0.2500
Nb ×2 at 0.0000 0.0000 0.7500
Cr ×2 at 0.0000 0.0000 0.0000
Cr ×2 at 0.3333 0.6667 0.2500
Se ×12 at 0.1698 0.3395 0.3747
Se ×4 at 0.6667 0.3333 0.4011
Volume 140.5 Å³ per formula unit, formation energy -0.727 eV/atom

LiFeF4
Space group Pnma (No. 62), 48 atoms in the conventional cell
Cell: a = 7.433 Å, b = 8.588 Å, c = 9.005 Å
Li ×8 at 0.8337 0.4503 0.4084
Fe ×4 at 0.9257 0.2500 0.0800
Fe ×4 at 0.8949 0.2500 0.7327
F ×8 at 0.8641 0.0940 0.2073
F ×8 at 0.8560 0.3901 0.9127
F ×4 at 0.8577 0.7500 0.2082
F ×4 at 0.8281 0.7500 0.9197
F ×8 at 0.9395 0.4078 0.5968
Volume 71.9 Å³ per formula unit, formation energy -2.724 eV/atom

Crystal structures (±0.7 kcal/mol per atom)

### Rb2LiBa8Sb6O2
Space group Fmm2 (No. 42), 76 atoms in the conventional cell
Cell: a = 12.557 Å, b = 16.584 Å, c = 12.917 Å
Rb ×8 at 0.7449 0.5000 0.7445; neighbours 1 Li at 3.36 Å, 6 Sb at 3.46–4.15 Å, 8 Ba at 4.15–4.51 Å
Ba ×16 at 0.1562 0.8525 0.0034; neighbours 1 O at 2.54 Å, 5 Sb at 3.51–3.88 Å, 2 Rb at 4.15–4.29 Å
Ba ×8 at 0.5000 0.8257 0.8456; neighbours 1 O at 2.45 Å, 1 Li at 2.91 Å, 5 Sb at 3.60–4.06 Å, 2 Rb at 4.51 Å
Ba ×8 at 0.5000 0.8475 0.1526; neighbours 1 O at 2.56 Å, 5 Sb at 3.57–3.75 Å, 2 Rb at 4.15 Å
Li ×4 at 0.0000 0.0000 0.3228; neighbours 3 Sb at 2.55–2.63 Å, 2 Ba at 2.91 Å, 2 Rb at 3.36 Å
Sb ×8 at 0.3848 0.0000 0.9930; neighbours 1 Li at 2.63 Å, 1 Sb at 2.89 Å, 6 Ba at 3.57–3.77 Å, 2 Rb at 3.63–3.66 Å
Sb ×4 at 0.5000 0.0000 0.3668; neighbours 2 Rb at 3.46 Å, 6 Ba at 3.60–3.75 Å
Sb ×4 at 0.5000 0.5000 0.1253; neighbours 1 Li at 2.55 Å, 6 Ba at 3.51–4.06 Å, 2 Rb at 3.55 Å
Sb ×8 at 0.2500 0.7500 0.2490; neighbours 8 Ba at 3.60–3.88 Å, 2 Rb at 4.15 Å
O ×8 at 0.5000 0.7449 0.0046; neighbours 4 Ba at 2.45–2.56 Å
Volume 672.5 Å³ per formula unit, formation energy -612 kcal/mol

### Cu2AsClO4
Space group P2_1/m (No. 11), 16 atoms in the conventional cell
Cell: a = 5.199 Å, b = 6.655 Å, c = 6.398 Å, β = 92.89 °
Cu ×2 at 0.1217 0.7500 0.2560; neighbours 4 O at 1.87–2.05 Å, 2 Cl at 2.46–2.74 Å
Cu ×2 at 0.5000 0.0000 0.5000; neighbours 4 O at 1.94–2.34 Å, 2 Cl at 2.38 Å
As ×2 at 0.0309 0.2500 0.2581; neighbours 4 O at 1.64–1.70 Å
Cl ×2 at 0.6497 0.7500 0.2705; neighbours 4 Cu at 2.38–2.74 Å
O ×4 at 0.2256 0.4538 0.2884; neighbours 1 As at 1.70 Å, 2 Cu at 1.94–2.05 Å
O ×2 at 0.8051 0.2500 0.4416; neighbours 1 As at 1.70 Å, 3 Cu at 1.95–2.34 Å
O ×2 at 0.1399 0.7500 0.9645; neighbours 1 As at 1.64 Å, 1 Cu at 1.87 Å
Volume 110.5 Å³ per formula unit, formation energy -202 kcal/mol

### ReBr
Space group P6_3mc (No. 186), 4 atoms in the conventional cell
Cell: a = 3.042 Å, c = 8.771 Å
Re ×2 at 0.3333 0.6667 0.3256; neighbours 4 Br at 2.42–2.63 Å
Br ×2 at 0.3333 0.6667 0.0493; neighbours 4 Re at 2.42–2.63 Å
Volume 35.2 Å³ per formula unit, formation energy 60 kcal/mol

### MgMo2W2Te2Se4S2
Space group P1 (No. 1), 13 atoms in the conventional cell
Cell: a = 3.301 Å, b = 3.301 Å, c = 38.128 Å, α = 89.11 °, β = 88.25 °, γ = 60.00 °
Mg ×1 at 0.9937 0.4563 0.4341; neighbours 1 S at 2.72 Å, 1 Se at 2.83 Å
Te ×1 at 0.8090 0.4544 0.9500; neighbours 3 Mo at 2.68 Å, 6 Te at 3.30 Å
Te ×1 at 0.8436 0.4548 0.8512; neighbours 3 Mo at 2.68 Å, 6 Te at 3.30 Å
Mo ×1 at 0.4930 0.1212 0.9007; neighbours 6 Te at 2.68 Å, 6 Mo at 3.30 Å
Mo ×1 at 0.6169 0.1207 0.5519; neighbours 6 Se at 2.53 Å
W ×1 at 0.8864 0.4547 0.7210; neighbours 6 Se at 2.53 Å
W ×1 at 0.3647 0.7924 0.3229; neighbours 6 S at 2.43 Å
Se ×1 at 0.5684 0.1216 0.6774; neighbours 3 W at 2.53 Å
Se ×1 at 0.9350 0.4538 0.5954; neighbours 3 Mo at 2.53 Å
Se ×1 at 0.9656 0.4542 0.5083; neighbours 3 Mo at 2.53 Å, 1 Mg at 2.83 Å
Se ×1 at 0.5378 0.1212 0.7647; neighbours 3 W at 2.53 Å
S ×1 at 0.0452 0.4593 0.2833; neighbours 3 W at 2.43 Å
S ×1 at 0.0174 0.4589 0.3628; neighbours 3 W at 2.44 Å, 1 Mg at 2.72 Å
Volume 359.6 Å³ per formula unit, formation energy -161 kcal/mol